# Crystal structures (calculated, from a machine-learned potential, ±0.05 eV per atom)

### Cs3CrF7
Space group P4/mbm (No. 127), 22 atoms in the conventional cell
Cell: a = 8.312 Å, c = 6.133 Å
Cs ×4 at 0.1920 0.6920 0.5000; neighbours 10 F at 2.95–3.14 Å
Cs ×2 at 0.5000 0.5000 0.0000; neighbours 14 F at 3.07–3.62 Å
Cr ×2 at 0.5000 0.0000 0.0000; neighbours 6 F at 1.80–1.85 Å
F ×4 at 0.3425 0.1575 0.0000; neighbours 1 Cr at 1.85 Å, 4 Cs at 3.09–3.13 Å
F ×8 at 0.8924 0.6076 0.2097; neighbours 1 Cr at 1.80 Å, 5 Cs at 2.95–3.62 Å
F ×2 at 0.0000 0.0000 0.5000; neighbours 6 Cs at 3.02–3.07 Å
Volume 211.9 Å³ per formula unit, formation energy -32.09 eV per formula unit

### Ta2OsB2
Space group P4/mnc (No. 128), 20 atoms in the conventional cell
Cell: a = 5.880 Å, c = 6.810 Å
Ta ×8 at 0.6642 0.8130 0.5000; neighbours 6 B at 2.40–2.48 Å, 4 Os at 2.71–2.82 Å, 8 Ta at 2.93–4.16 Å
B ×8 at 0.3855 0.8855 0.2500; neighbours 1 B at 1.90 Å, 2 Os at 2.37 Å, 6 Ta at 2.40–2.48 Å
Os ×4 at 0.5000 0.5000 0.2209; neighbours 4 B at 2.37 Å, 8 Ta at 2.71–2.82 Å, 1 Os at 3.01 Å
Volume 58.9 Å³ per formula unit, formation energy -3.47 eV per formula unit